Crystal structures of MgDy2Se4 (calculated, ±7 meV/atom)

a) Fd-3m, 193.8 Å³ per formula unit, energy above the lowest 3 meV/atom; a = 11.574 Å
   Dy: 6 Se at 2.84 Å
   Mg: 4 Se at 2.59 Å
   Se: 1 Mg at 2.59 Å, 3 Dy at 2.84 Å
b) Pnma, 193.5 Å³ per formula unit, energy above the lowest 15 meV/atom; a = 13.997 Å, b = 8.178 Å, c = 6.763 Å
   Dy: 6 Se at 2.81–2.90 Å
   Mg: 4 Se at 2.50–2.59 Å
   Se: 1 Mg at 2.50–2.59 Å, 3 Dy at 2.81–2.90 Å
c) Pca2_1, 170.5 Å³ per formula unit, energy above the lowest 0 meV/atom; a = 13.148 Å, b = 7.826 Å, c = 13.255 Å
   Dy: 6 to 7 Se at 2.77–3.09 Å
   Mg: 6 Se at 2.65–2.83 Å
   Se: 1 to 2 Mg at 2.65–2.83 Å, 3 to 4 Dy at 2.77–3.09 Å
d) Pnma, 181.0 Å³ per formula unit, energy above the lowest 58 meV/atom; a = 13.096 Å, b = 3.993 Å, c = 13.844 Å
   Dy: 6 Se at 2.76–2.94 Å
   Mg: 5 Se at 2.65–2.73 Å
   Se: 0 to 3 Mg at 2.65–2.73 Å, 2 to 4 Dy at 2.76–2.94 Å


Crystal structures of Dy2Si2O7 (±7 kJ/mol)

a) P-1, 130.7 Å³ per formula unit, energy above the lowest 1.0 kJ/mol; a = 6.600 Å, b = 6.629 Å, c = 11.991 Å, α = 94.1 °, β = 90.7 °, γ = 91.7 °
   Dy: 8 to 9 O at 2.19–3.15 Å
   Si: 4 O at 1.59–1.72 Å
   O: 1 to 2 Si at 1.59–1.72 Å, 1 to 3 Dy at 2.19–3.15 Å

b) P1, 130.0 Å³ per formula unit, energy above the lowest 0.0 kJ/mol; a = 6.584 Å, b = 6.627 Å, c = 17.995 Å, α = 83.7 °, β = 88.7 °, γ = 88.5 °
   Dy: 8 to 9 O at 2.19–3.20 Å
   Si: 4 O at 1.58–1.72 Å
   O: 1 to 2 Si at 1.58–1.72 Å, 1 to 3 Dy at 2.19–3.20 Å


Crystal structures of Dy2SiO5 (±7 meV/atom)

A) P2_1/c, 99.4 Å³ per formula unit, energy above the lowest 8 meV/atom
   Dy: 9 O at 2.25–3.05 Å
   Dy: 7 O at 2.22–2.49 Å
   Si: 4 O at 1.59–1.65 Å
   O: 1 Si at 1.62 Å, 3 Dy at 2.32–2.59 Å
   O: 1 Si at 1.59 Å, 3 Dy at 2.34–3.05 Å
   O: 1 Si at 1.65 Å, 3 Dy at 2.25–2.47 Å
   O: 1 Si at 1.64 Å, 3 Dy at 2.35–2.49 Å
   O: 4 Dy at 2.22–2.31 Å
B) Pnma, 98.4 Å³ per formula unit, energy above the lowest 80 meV/atom
   Dy: 7 O at 2.23–2.49 Å
   Dy: 7 O at 2.27–2.37 Å
   Si: 5 O at 1.62–1.87 Å
   O: 4 Dy at 2.23–2.31 Å
   O: 1 Si at 1.62 Å, 2 Dy at 2.30 Å
   O: 1 Si at 1.68 Å, 3 Dy at 2.32–2.37 Å
   O: 2 Si at 1.87 Å, 2 Dy at 2.37–2.49 Å
   O: 1 Si at 1.69 Å, 3 Dy at 2.28–2.33 Å
C) C2/c, 106.9 Å³ per formula unit, energy above the lowest 0 meV/atom
   Dy: 7 O at 2.21–3.07 Å
   Dy: 7 O at 2.22–2.61 Å
   Si: 4 O at 1.61–1.64 Å
   O: 1 Si at 1.63 Å, 2 Dy at 2.28 Å
   O: 1 Si at 1.63 Å, 3 Dy at 2.31–3.07 Å
   O: 1 Si at 1.61 Å, 2 Dy at 2.28–2.32 Å
   O: 1 Si at 1.64 Å, 3 Dy at 2.29–2.61 Å
   O: 4 Dy at 2.21–2.37 Å


Crystal structures of DySi (±1.3 kJ/mol)

1) Pnma, 42.2 Å³ per formula unit, energy above the lowest 0.6 kJ/mol; a = 7.825 Å, b = 3.821 Å, c = 5.639 Å
   Dy (0.679, 0.250, 0.384): 7 Si at 2.93–3.12 Å, 10 Dy at 3.58–4.20 Å
   Si (0.538, 0.250, 0.871): 2 Si at 2.47 Å, 7 Dy at 2.93–3.12 Å

2) Cmcm, 42.2 Å³ per formula unit, energy above the lowest 0.0 kJ/mol; a = 4.222 Å, b = 10.460 Å, c = 3.821 Å
   Dy (0.000, 0.359, 0.750): 7 Si at 2.93–3.10 Å, 10 Dy at 3.51–4.22 Å
   Si (0.000, 0.076, 0.750): 2 Si at 2.48 Å, 7 Dy at 2.93–3.10 Å


Crystal structures of Sm3Dy (±0.6 kcal/mol)

a) Pm-3m, 126.4 Å³ per formula unit, energy above the lowest 0.8 kcal/mol
   Sm: 8 Sm at 3.55 Å, 4 Dy at 3.55 Å
   Dy: 12 Sm at 3.55 Å

b) P6_3/mmc, 128.0 Å³ per formula unit, energy above the lowest 0.0 kcal/mol
   Sm: 4 Dy at 3.53–3.59 Å, 8 Sm at 3.55–3.60 Å
   Dy: 12 Sm at 3.53–3.59 Å

c) I4/mmm, 126.5 Å³ per formula unit, energy above the lowest 0.8 kcal/mol
   Sm: 4 Dy at 3.55 Å, 8 Sm at 3.55 Å
   Sm: 8 Sm at 3.55 Å, 4 Dy at 3.55 Å
   Dy: 12 Sm at 3.55 Å


Crystal structures of SmDy3

A) P6_3/mmc, 124.4 Å³ per formula unit, relative energy 0.0 kcal/mol; a = 7.116 Å, c = 5.674 Å
   Sm (0.667, 0.333, 0.250): 12 Dy at 3.51–3.56 Å
   Dy (0.834, 0.166, 0.750): 8 Dy at 3.50–3.57 Å, 4 Sm at 3.51–3.56 Å
B) I4/mmm, 123.0 Å³ per formula unit, relative energy 1.5 kcal/mol; a = 4.975 Å, c = 9.942 Å
   Sm (0.000, 0.000, 0.000): 12 Dy at 3.52 Å
   Dy (0.000, 0.500, 0.250): 8 Dy at 3.52 Å, 4 Sm at 3.52 Å
   Dy (0.500, 0.500, 0.000): 8 Dy at 3.52 Å, 4 Sm at 3.52 Å


Relaxed crystal structure (±1.2 kcal/mol per atom)

### Dy3Co8Sn4
Space group P6_3mc (No. 186), 30 atoms in the conventional cell
Cell: a = 8.845 Å, c = 7.415 Å
Dy ×6 at 0.5274 0.4726 0.7845
Co ×2 at 0.3333 0.6667 0.5932
Co ×6 at 0.9015 0.0985 0.7569
Co ×6 at 0.1606 0.8394 0.9508
Co ×2 at 0.0000 0.0000 0.0042
Sn ×2 at 0.3333 0.6667 0.9614
Sn ×6 at 0.1715 0.8285 0.5766
Volume 251.2 Å³ per formula unit, formation energy -133 kcal/mol
Same arrangement of atoms: Ho3Co8Sn4, Ca3Ni8In4, Tb3Co8Sn4, Sr3Cu8Sn4


DyASn in P6_3mc (No. 186): A = Cu, Ag and Au (±0.05 eV per atom)

DyCuSn: a 4.482 Å; c 7.217 Å; volume per formula unit 62.8 Å³; A–Sn distance 2.66 Å; formation energy from the elements -2.20 eV per formula unit. DyAgSn: a 4.657 Å; c 7.316 Å; volume per formula unit 68.7 Å³; A–Sn distance 2.76 Å; formation energy from the elements -2.08 eV per formula unit. DyAuSn: a 4.615 Å; c 7.328 Å; volume per formula unit 67.6 Å³; A–Sn distance 2.76 Å; formation energy from the elements -2.76 eV per formula unit.


Crystal structures of DyFe6Sn6 (±8 kJ/mol)

1) Cmcm, 223.0 Å³ per formula unit, relative energy 0.0 kJ/mol
   Dy: 8 Sn at 3.00–3.16 Å, 12 Fe at 3.45–3.51 Å
   Fe: 4 Fe at 2.69 Å, 6 Sn at 2.69–2.81 Å, 2 Dy at 3.45–3.51 Å
   Sn: 6 Fe at 2.69–2.81 Å, 3 to 9 Sn at 2.89–3.44 Å, 0 to 3 Dy at 3.00–3.16 Å

2) Cmmm, 223.1 Å³ per formula unit, relative energy 0.4 kJ/mol
   Dy: 8 Sn at 2.99–3.16 Å, 12 Fe at 3.44–3.52 Å
   Fe: 4 Fe at 2.69 Å, 6 Sn at 2.68–2.81 Å, 2 Dy at 3.44–3.52 Å
   Sn: 6 Fe at 2.68–2.81 Å, 3 to 9 Sn at 2.89–3.44 Å, 0 to 3 Dy at 2.99–3.16 Å


Relaxed crystal structure (±5 kJ/mol per atom)

### DySn3
Space group Amm2 (No. 38), 16 atoms in the conventional cell
Cell: a = 4.376 Å, b = 4.365 Å, c = 21.674 Å
Dy ×2 at 0.5000 0.0000 0.5185; neighbours 12 Sn at 3.09–3.43 Å, 4 Dy at 4.36 Å
Dy ×2 at 0.0000 0.0000 0.7899; neighbours 9 Sn at 3.13–3.27 Å, 4 Dy at 4.36 Å
Sn ×2 at 0.5000 0.0000 0.9017; neighbours 6 Sn at 3.09–3.44 Å, 4 Dy at 3.26–3.34 Å
Sn ×2 at 0.5000 0.5000 0.7660; neighbours 1 Sn at 2.91 Å, 4 Dy at 3.13 Å
Sn ×2 at 0.5000 0.5000 0.6317; neighbours 7 Sn at 2.91–3.20 Å, 2 Dy at 3.28 Å
Sn ×2 at 0.0000 0.5000 0.5239; neighbours 4 Dy at 3.09 Å, 8 Sn at 3.20–3.44 Å
Sn ×2 at 0.0000 0.0000 0.6401; neighbours 6 Sn at 3.10–3.33 Å, 3 Dy at 3.25–3.43 Å
Sn ×2 at 0.0000 0.5000 0.9022; neighbours 6 Sn at 3.09–3.42 Å, 4 Dy at 3.27–3.34 Å
Volume 103.5 Å³ per formula unit, formation energy -174 kJ/mol